## Relaxed crystal structures (computed, machine-learned potential, ±0.05 eV/atom)

BeCe3CrS7
Space group P6_3 (No. 173), 24 atoms in the conventional cell
Cell: a = 9.925 Å, c = 5.932 Å
Ce ×6 at 0.8542 0.2441 0.7629; neighbours 8 S at 2.75–3.59 Å
Be ×2 at 0.6667 0.3333 0.3493; neighbours 4 S at 2.08–2.12 Å
Cr ×2 at 0.0000 0.0000 0.9656; neighbours 6 S at 2.41–2.44 Å
S ×6 at 0.9165 0.1374 0.2115; neighbours 2 Cr at 2.41–2.44 Å, 4 Ce at 2.95–3.59 Å
S ×6 at 0.5862 0.1068 0.4771; neighbours 1 Be at 2.12 Å, 3 Ce at 2.75–2.92 Å
S ×2 at 0.6667 0.3333 0.9989; neighbours 1 Be at 2.08 Å, 3 Ce at 2.80 Å
Volume 253.0 Å³ per formula unit, formation energy -1.923 eV/atom

Pd2BiO4
Space group P-1 (No. 2), 14 atoms in the conventional cell
Cell: a = 5.714 Å, b = 6.007 Å, c = 6.388 Å, α = 114.38 °, β = 95.93 °, γ = 111.55 °
Bi ×2 at 0.8619 0.2420 0.6486; neighbours 7 O at 2.22–2.73 Å
Pd ×1 at 0.0000 0.0000 0.0000; neighbours 4 O at 1.97–2.03 Å
Pd ×1 at 0.5000 0.5000 0.0000; neighbours 6 O at 2.00–2.04 Å
Pd ×1 at 0.5000 0.5000 0.5000; neighbours 4 O at 1.96–2.04 Å
Pd ×1 at 0.5000 0.0000 0.0000; neighbours 4 O at 1.99–2.04 Å
O ×2 at 0.6430 0.3984 0.2277; neighbours 3 Pd at 1.96–2.00 Å, 1 Bi at 2.63 Å
O ×2 at 0.8342 0.8629 0.6459; neighbours 2 Pd at 2.03 Å, 2 Bi at 2.22–2.73 Å
O ×2 at 0.5173 0.8619 0.2421; neighbours 2 Pd at 2.04 Å, 2 Bi at 2.29–2.57 Å
O ×2 at 0.8735 0.6448 0.9934; neighbours 2 Pd at 1.97–2.00 Å, 2 Bi at 2.29–2.48 Å
Volume 88.6 Å³ per formula unit, formation energy -0.809 eV/atom

Rb2BaPt2C8N8
Space group P4/mmm (No. 123), 21 atoms in the conventional cell
Cell: a = 7.792 Å, c = 6.785 Å
Rb ×2 at 0.0000 0.5000 0.5000; neighbours 8 N at 3.29 Å
Ba ×1 at 0.0000 0.0000 0.0000; neighbours 8 N at 2.87 Å
Pt ×2 at 0.5000 0.5000 0.7548; neighbours 4 C at 1.98 Å, 1 Pt at 3.33 Å
C ×8 at 0.6799 0.6799 0.7571; neighbours 1 N at 1.17 Å, 1 Pt at 1.98 Å
N ×8 at 0.7857 0.2143 0.7589; neighbours 1 C at 1.17 Å, 1 Ba at 2.87 Å, 2 Rb at 3.29 Å
Volume 411.9 Å³ per formula unit, formation energy -0.246 eV/atom

MgZr3U7O20
Space group Cm (No. 8), 62 atoms in the conventional cell
Cell: a = 34.098 Å, b = 3.708 Å, c = 6.475 Å, β = 91.65 °
Mg ×2 at 0.6441 0.5000 0.0523; neighbours 6 O at 2.01–2.53 Å
Zr ×2 at 0.5766 0.0000 0.1724; neighbours 7 O at 2.08–2.27 Å
Zr ×2 at 0.8076 0.0000 0.6131; neighbours 8 O at 2.18–2.38 Å
Zr ×2 at 0.9909 0.5000 0.4817; neighbours 8 O at 2.15–2.45 Å
U ×2 at 0.5854 0.5000 0.6571; neighbours 7 O at 2.28–2.77 Å
U ×2 at 0.7138 0.5000 0.4329; neighbours 7 O at 2.29–2.67 Å
U ×2 at 0.8077 0.5000 0.1170; neighbours 8 O at 2.30–2.40 Å
U ×2 at 0.7171 0.0000 0.9284; neighbours 7 O at 2.25–2.34 Å
U ×2 at 0.9008 0.0000 0.2987; neighbours 8 O at 2.30–2.46 Å
U ×2 at 0.8984 0.5000 0.7933; neighbours 8 O at 2.31–2.49 Å
U ×2 at 0.9922 0.0000 0.9749; neighbours 8 O at 2.27–2.40 Å
O ×2 at 0.5588 0.5000 0.9943; neighbours 2 Zr at 2.26 Å, 2 U at 2.27–2.39 Å
O ×2 at 0.5156 0.0000 0.1685; neighbours 2 Zr at 2.08–2.22 Å, 2 U at 2.36 Å
O ×2 at 0.7401 0.5000 0.1079; neighbours 4 U at 2.30 Å
O ×2 at 0.6834 0.0000 0.2234; neighbours 3 U at 2.26–2.50 Å, 2 Mg at 2.53 Å
O ×2 at 0.5628 0.0000 0.4881; neighbours 2 Zr at 2.11–2.45 Å, 2 U at 2.28 Å
O ×2 at 0.5156 0.5000 0.6289; neighbours 2 Zr at 2.24 Å, 2 U at 2.38–2.40 Å
O ×2 at 0.6084 0.5000 0.2931; neighbours 1 Mg at 2.01 Å, 2 Zr at 2.27 Å, 1 U at 2.50 Å
O ×2 at 0.8287 0.0000 0.2987; neighbours 1 Zr at 2.18 Å, 3 U at 2.30–2.46 Å
O ×2 at 0.6820 0.5000 0.8042; neighbours 1 Mg at 2.09 Å, 3 U at 2.34–2.67 Å
O ×2 at 0.8763 0.5000 0.1286; neighbours 4 U at 2.30–2.34 Å
O ×2 at 0.7379 0.0000 0.6012; neighbours 3 U at 2.25–2.29 Å, 1 Zr at 2.38 Å
O ×2 at 0.7842 0.5000 0.4630; neighbours 2 Zr at 2.23 Å, 2 U at 2.40 Å
O ×2 at 0.6166 0.0000 0.9342; neighbours 1 Zr at 2.09 Å, 2 Mg at 2.20 Å, 2 U at 2.77 Å
O ×2 at 0.8301 0.5000 0.7751; neighbours 2 Zr at 2.25 Å, 2 U at 2.33–2.36 Å
O ×2 at 0.9269 0.5000 0.4697; neighbours 1 Zr at 2.18 Å, 3 U at 2.32 Å
O ×2 at 0.8734 0.0000 0.6226; neighbours 1 Zr at 2.24 Å, 3 U at 2.31 Å
O ×2 at 0.7857 0.0000 0.9265; neighbours 1 Zr at 2.18 Å, 3 U at 2.34 Å
O ×2 at 0.9701 0.0000 0.3156; neighbours 2 Zr at 2.25 Å, 2 U at 2.35 Å
O ×2 at 0.9237 0.0000 0.9638; neighbours 4 U at 2.31–2.33 Å
O ×2 at 0.9716 0.5000 0.7944; neighbours 1 Zr at 2.15 Å, 3 U at 2.29–2.49 Å
Volume 409.2 Å³ per formula unit, formation energy -3.524 eV/atom